Crystal structures (computed, ±3 kJ/mol per atom)

KW7P2O25
Space group Cm (No. 8), 70 atoms in the conventional cell
Cell: a = 27.058 Å, b = 5.354 Å, c = 6.652 Å, β = 97.21 °
K ×2 at 0.2478 0.0000 0.3545; neighbours 12 O at 2.67–3.36 Å
P ×2 at 0.2934 0.5000 0.1965; neighbours 4 O at 1.52–1.55 Å
P ×2 at 0.2073 0.0000 0.8052; neighbours 4 O at 1.52–1.55 Å
W ×2 at 0.4999 0.5000 0.9996; neighbours 6 O at 1.89–1.96 Å
W ×2 at 0.0540 0.5000 0.7003; neighbours 6 O at 1.84–1.99 Å
W ×2 at 0.4455 0.0000 0.2979; neighbours 6 O at 1.85–1.98 Å
W ×2 at 0.1111 0.0000 0.4028; neighbours 6 O at 1.81–2.05 Å
W ×2 at 0.3885 0.5000 0.5962; neighbours 6 O at 1.81–2.04 Å
W ×2 at 0.1675 0.5000 0.0924; neighbours 6 O at 1.78–2.05 Å
W ×2 at 0.3327 0.0000 0.9039; neighbours 6 O at 1.79–2.08 Å
O ×4 at 0.1494 0.7491 0.2504; neighbours 2 W at 1.80–2.04 Å, 1 K at 2.98 Å
O ×4 at 0.3513 0.2483 0.7502; neighbours 2 W at 1.79–2.03 Å
O ×2 at 0.0603 0.0000 0.1967; neighbours 2 W at 1.82–1.96 Å
O ×2 at 0.4398 0.5000 0.8018; neighbours 2 W at 1.82–1.96 Å
O ×4 at 0.0277 0.7507 0.8447; neighbours 2 W at 1.84–1.90 Å
O ×4 at 0.4723 0.2507 0.1542; neighbours 2 W at 1.85–1.89 Å
O ×2 at 0.1764 0.0000 0.5970; neighbours 1 P at 1.52 Å, 1 W at 2.05 Å, 1 K at 2.67 Å
O ×2 at 0.3233 0.5000 0.4065; neighbours 1 P at 1.52 Å, 1 W at 2.04 Å, 2 K at 3.36 Å
O ×2 at 0.1139 0.5000 0.9075; neighbours 2 W at 1.78–1.99 Å
O ×2 at 0.3862 0.0000 0.0913; neighbours 2 W at 1.79–1.98 Å
O ×4 at 0.0874 0.7495 0.5455; neighbours 2 W at 1.81–1.97 Å
O ×4 at 0.4122 0.2495 0.4526; neighbours 2 W at 1.81–1.97 Å
O ×2 at 0.2384 0.5000 0.2405; neighbours 1 P at 1.55 Å, 1 W at 2.04 Å, 2 K at 2.78 Å
O ×2 at 0.2620 0.0000 0.7606; neighbours 1 P at 1.55 Å, 1 W at 2.03 Å, 1 K at 2.68 Å
O ×4 at 0.1981 0.7658 0.9237; neighbours 1 P at 1.52 Å, 1 W at 2.05 Å, 1 K at 3.26 Å
O ×4 at 0.3025 0.2608 0.0849; neighbours 1 P at 1.52 Å, 1 W at 2.08 Å, 1 K at 2.83 Å
O ×2 at 0.4998 0.0000 0.4995; neighbours 2 W at 1.85 Å
Volume 478.0 Å³ per formula unit, formation energy -7764 kJ/mol

Na3Li3Fe2C2P2O14
Space group P1 (No. 1), 26 atoms in the conventional cell
Cell: a = 5.085 Å, b = 6.368 Å, c = 8.637 Å, α = 91.43 °, β = 91.17 °, γ = 91.54 °
Na ×1 at 0.7844 0.2860 0.9165; neighbours 7 O at 2.27–3.05 Å
Na ×1 at 0.2601 0.0062 0.7465; neighbours 7 O at 2.22–2.67 Å
Na ×1 at 0.2159 0.7645 0.0892; neighbours 7 O at 2.23–2.99 Å
Li ×1 at 0.2348 0.4832 0.7188; neighbours 5 O at 2.03–2.48 Å
Li ×1 at 0.7658 0.5212 0.2729; neighbours 5 O at 1.92–2.31 Å
Li ×1 at 0.6620 0.0193 0.2505; neighbours 4 O at 1.99–2.08 Å
Fe ×1 at 0.7870 0.7363 0.6505; neighbours 6 O at 2.00–2.44 Å
Fe ×1 at 0.2022 0.2439 0.3500; neighbours 6 O at 2.01–2.44 Å
P ×1 at 0.6975 0.2425 0.5780; neighbours 4 O at 1.53 Å
P ×1 at 0.3091 0.7309 0.4175; neighbours 4 O at 1.53–1.55 Å
C ×1 at 0.7121 0.7569 0.9561; neighbours 3 O at 1.28 Å
C ×1 at 0.2977 0.2629 0.0498; neighbours 3 O at 1.28 Å
O ×1 at 0.3101 0.2958 0.9045; neighbours 1 C at 1.28 Å, 1 Li at 2.06 Å, 3 Na at 2.27–2.68 Å
O ×1 at 0.9347 0.7500 0.8873; neighbours 1 C at 1.29 Å, 1 Fe at 2.16 Å, 3 Na at 2.23–3.05 Å
O ×1 at 0.5002 0.7483 0.8735; neighbours 1 C at 1.28 Å, 2 Na at 2.35–2.38 Å, 1 Fe at 2.44 Å, 1 Li at 2.48 Å
O ×1 at 0.7509 0.0478 0.6746; neighbours 1 P at 1.54 Å, 1 Fe at 2.00 Å, 3 Na at 2.55–2.67 Å
O ×1 at 0.8361 0.4244 0.6713; neighbours 1 P at 1.54 Å, 1 Fe at 2.02 Å, 1 Li at 2.08 Å, 1 Na at 2.33 Å
O ×1 at 0.3985 0.2767 0.5695; neighbours 1 P at 1.54 Å, 1 Li at 2.03 Å, 1 Fe at 2.13 Å, 1 Na at 2.43 Å
O ×1 at 0.1875 0.7423 0.5774; neighbours 1 P at 1.53 Å, 1 Li at 2.09 Å, 1 Fe at 2.14 Å, 1 Na at 2.22 Å
O ×1 at 0.8053 0.2199 0.4140; neighbours 1 P at 1.53 Å, 2 Li at 1.99–2.31 Å, 1 Fe at 2.11 Å
O ×1 at 0.6032 0.6844 0.4331; neighbours 1 P at 1.54 Å, 1 Li at 1.92 Å, 1 Fe at 2.09 Å
O ×1 at 0.1654 0.5599 0.3148; neighbours 1 P at 1.55 Å, 1 Fe at 2.06 Å, 1 Li at 2.06 Å, 1 Na at 2.39 Å
O ×1 at 0.2897 0.9381 0.3301; neighbours 1 P at 1.54 Å, 1 Fe at 2.01 Å, 1 Li at 2.08 Å, 1 Na at 2.35 Å
O ×1 at 0.5075 0.2715 0.1372; neighbours 1 C at 1.29 Å, 2 Li at 2.07–2.31 Å, 1 Na at 2.40 Å, 1 Fe at 2.44 Å
O ×1 at 0.0756 0.2177 0.1110; neighbours 1 C at 1.29 Å, 1 Fe at 2.15 Å, 2 Na at 2.27–2.99 Å
O ×1 at 0.7067 0.7693 0.1054; neighbours 1 C at 1.29 Å, 2 Li at 2.02–2.19 Å, 2 Na at 2.50–2.60 Å
Volume 279.4 Å³ per formula unit, formation energy -5499 kJ/mol

Sr5Ca3Mn6Fe2O20
Space group P1 (No. 1), 144 atoms in the conventional cell
Cell: a = 10.787 Å, b = 10.854 Å, c = 17.602 Å, α = 72.17 °, β = 72.28 °, γ = 89.99 °
Sr: neighbours 9 O at 2.41–3.01 Å
Ca: neighbours 8 to 9 O at 2.29–3.13 Å
Mn: neighbours 4 to 6 O at 1.81–2.35 Å
Fe: neighbours 6 O at 1.90–2.33 Å
O: neighbours 0 to 2 Mn at 1.81–2.35 Å, 0 to 4 Ca at 2.29–3.13 Å, 0 to 4 Sr at 2.41–3.01 Å, 0 to 2 Fe at 1.90–2.33 Å
Volume 464.7 Å³ per formula unit, formation energy -8808 kJ/mol